Mixtures of solids and their lowest-energy products at 0 K (calculated, machine-learned potential)

MgBr2 + NaBr: no products of lower energy found
GeCl4 + FeCl2: no products of lower energy found

* * *

PdSe2 + 2 Eu = Pd + 2 EuSe
Formation energies (kcal/mol): PdSe2 -22.5; Eu 0.0; Pd 0.0; EuSe -109.1.
ΔE = 1×(0.0) + 2×(-109.1) − 1×(-22.5) − 2×(0.0) ≈ -196 ± 4 kcal/mol

CeI3 + Ho: no products of lower energy found

* * *

BeCl2 + Os: no products of lower energy found
GeBr4 + OsBr4: no products of lower energy found
SnSe2 + 2 BaSe = Ba2SnSe4   -43 ± 20 kJ/mol
Sc2Se3 + Rh: no products of lower energy found
GdN + 3 Al = GdAl2 + AlN   -144 ± 40 kJ/mol
3 TcCl4 + 4 Ga = 3 Tc + 4 GaCl3   -921 ± 40 kJ/mol